Crystal structures (calculated, ±0.05 eV per atom)

### Ti3NbO8
Space group P6_3mc (No. 186), 24 atoms in the conventional cell
Cell: a = 5.906 Å, c = 9.185 Å
Ti ×6 at 0.8313 0.1687 0.7133; neighbours 6 O at 1.94–2.02 Å
Nb ×2 at 0.6667 0.3333 0.9909; neighbours 6 O at 1.95–2.04 Å
O ×6 at 0.8298 0.6596 0.1001; neighbours 1 Nb at 1.95 Å, 2 Ti at 2.02 Å
O ×6 at 0.5220 0.4780 0.8377; neighbours 2 Ti at 1.96 Å, 1 Nb at 2.04 Å
O ×2 at 0.6667 0.3333 0.6039; neighbours 3 Ti at 1.96 Å
O ×2 at 0.0000 0.0000 0.8097; neighbours 3 Ti at 1.94 Å
Volume 138.7 Å³ per formula unit, formation energy -36.39 eV per formula unit
Same arrangement of atoms: Co3NbO8, Co3MnO8, Co3TeO8, Co3SbO8

### Y3Cu4Ga7
Space group C2/m (No. 12), 28 atoms in the conventional cell
Cell: a = 15.430 Å, b = 4.133 Å, c = 9.396 Å, β = 127.36 °
Y ×4 at 0.1935 0.5000 0.2023; neighbours 11 Ga at 3.00–3.70 Å, 5 Cu at 3.02–3.32 Å, 4 Y at 3.76–4.75 Å
Y ×2 at 0.0000 0.0000 0.5000; neighbours 8 Ga at 3.03–3.14 Å, 8 Cu at 3.13–3.49 Å, 4 Y at 3.76–4.13 Å
Ga ×4 at 0.1399 0.0000 0.9189; neighbours 4 Ga at 2.57–2.69 Å, 2 Cu at 2.66 Å, 4 Y at 3.06–3.38 Å
Ga ×4 at 0.8623 0.0000 0.6342; neighbours 5 Cu at 2.42–2.72 Å, 1 Ga at 2.73 Å, 4 Y at 3.00–3.23 Å
Ga ×2 at 0.0000 0.0000 0.0000; neighbours 4 Ga at 2.69–2.73 Å, 4 Cu at 2.80 Å, 4 Y at 3.15 Å
Ga ×4 at 0.6567 0.0000 0.7747; neighbours 2 Cu at 2.43–2.53 Å, 3 Ga at 2.57–2.68 Å, 5 Y at 3.01–3.70 Å
Cu ×4 at 0.0043 0.5000 0.8040; neighbours 1 Cu at 2.50 Å, 7 Ga at 2.53–2.80 Å, 4 Y at 3.02–3.49 Å
Cu ×4 at 0.3410 0.0000 0.4818; neighbours 4 Ga at 2.42–2.62 Å, 1 Cu at 2.50 Å, 5 Y at 3.02–3.32 Å
Volume 238.1 Å³ per formula unit, formation energy -7.70 eV per formula unit

### LiLa3MnO7
Space group P2_1/c (No. 14), 48 atoms in the conventional cell
Cell: a = 5.419 Å, b = 5.356 Å, c = 20.873 Å, β = 105.00 °
Li ×4 at 0.6581 0.2498 0.4058; neighbours 6 O at 1.95–2.29 Å
La ×4 at 0.0849 0.2484 0.8214; neighbours 9 O at 2.46–3.07 Å
La ×4 at 0.4332 0.2478 0.1786; neighbours 9 O at 2.32–2.91 Å
La ×4 at 0.2509 0.2500 0.0000; neighbours 12 O at 2.50–2.92 Å
Mn ×4 at 0.8492 0.2488 0.5947; neighbours 6 O at 1.83–2.10 Å
O ×4 at 0.9034 0.9963 0.3962; neighbours 1 Mn at 1.85 Å, 1 Li at 1.95 Å, 4 La at 2.46–2.84 Å
O ×4 at 0.0940 0.0045 0.1013; neighbours 1 Mn at 1.85 Å, 1 Li at 1.95 Å, 4 La at 2.48–2.80 Å
O ×4 at 0.6004 0.0047 0.5910; neighbours 1 Mn at 1.87 Å, 1 Li at 1.97 Å, 4 La at 2.55–2.66 Å
O ×4 at 0.4013 0.9939 0.9113; neighbours 1 Mn at 1.87 Å, 1 Li at 1.98 Å, 4 La at 2.58–2.62 Å
O ×4 at 0.7947 0.2422 0.5046; neighbours 1 Mn at 1.83 Å, 1 Li at 2.00 Å, 4 La at 2.50–2.92 Å
O ×4 at 0.9217 0.2457 0.1987; neighbours 1 Mn at 2.10 Å, 5 La at 2.48–2.91 Å
O ×4 at 0.4997 0.2405 0.7929; neighbours 1 Li at 2.29 Å, 5 La at 2.32–3.07 Å
Volume 146.3 Å³ per formula unit, formation energy -38.19 eV per formula unit

* * *

Crystal structure (±3 kJ/mol per atom)

K3Mo10O30
Space group P1 (No. 1), 43 atoms in the conventional cell
Cell: a = 8.294 Å, b = 9.997 Å, c = 10.611 Å, α = 108.71 °, β = 97.79 °, γ = 112.60 °
K ×1 at 0.1255 0.6061 0.7569; neighbours 7 O at 2.74–3.38 Å
K ×1 at 0.8307 0.2295 0.2055; neighbours 6 O at 2.63–2.94 Å
K ×1 at 0.5328 0.5559 0.0302; neighbours 8 O at 2.72–3.11 Å
Mo ×1 at 0.9086 0.8574 0.5540; neighbours 5 O at 1.69–2.02 Å
Mo ×1 at 0.4153 0.5148 0.3359; neighbours 6 O at 1.70–2.53 Å
Mo ×1 at 0.2608 0.8084 0.5063; neighbours 6 O at 1.71–2.45 Å
Mo ×1 at 0.5817 0.1880 0.8001; neighbours 5 O at 1.71–2.42 Å
Mo ×1 at 0.0737 0.9418 0.0992; neighbours 5 O at 1.71–2.27 Å
Mo ×1 at 0.1281 0.1550 0.9105; neighbours 4 O at 1.70–1.85 Å
Mo ×1 at 0.3742 0.8218 0.2388; neighbours 6 O at 1.70–2.21 Å
Mo ×1 at 0.6812 0.1338 0.4916; neighbours 6 O at 1.72–2.15 Å
Mo ×1 at 0.5477 0.4754 0.6675; neighbours 6 O at 1.70–2.34 Å
Mo ×1 at 0.0595 0.1405 0.4698; neighbours 5 O at 1.73–2.02 Å
O ×1 at 0.2709 0.2641 0.5936; neighbours 2 Mo at 1.73–2.25 Å
O ×1 at 0.4742 0.3970 0.2144; neighbours 1 Mo at 1.71 Å, 1 K at 2.87 Å
O ×1 at 0.3504 0.1924 0.9163; neighbours 2 Mo at 1.72–2.42 Å, 1 K at 3.07 Å
O ×1 at 0.4735 0.6863 0.2860; neighbours 2 Mo at 1.86–1.99 Å, 1 K at 2.81 Å
O ×1 at 0.3601 0.6955 0.5348; neighbours 2 Mo at 1.71–2.53 Å, 1 K at 3.38 Å
O ×1 at 0.2588 0.9614 0.2261; neighbours 2 Mo at 1.80–2.00 Å
O ×1 at 0.8422 0.0146 0.5170; neighbours 3 Mo at 1.98–2.15 Å
O ×1 at 0.0652 0.1078 0.3004; neighbours 2 Mo at 1.73–2.27 Å, 1 K at 2.89 Å
O ×1 at 0.6120 0.0133 0.2949; neighbours 2 Mo at 1.92–1.99 Å, 1 K at 2.76 Å
O ×1 at 0.7410 0.1831 0.7055; neighbours 2 Mo at 1.77–2.10 Å
O ×1 at 0.7753 0.5986 0.7125; neighbours 1 Mo at 1.70 Å, 1 K at 2.85 Å
O ×1 at 0.9419 0.2660 0.4942; neighbours 2 Mo at 1.84–2.05 Å, 2 K at 2.94–3.23 Å
O ×1 at 0.3280 0.7255 0.0646; neighbours 1 Mo at 1.70 Å, 2 K at 2.81–3.06 Å
O ×1 at 0.8670 0.7997 0.0872; neighbours 1 Mo at 1.71 Å, 1 K at 2.72 Å
O ×1 at 0.1171 0.3221 0.9124; neighbours 1 Mo at 1.70 Å, 1 K at 3.11 Å
O ×1 at 0.6901 0.2104 0.9595; neighbours 1 Mo at 1.71 Å, 1 K at 2.63 Å
O ×1 at 0.0649 0.7475 0.5732; neighbours 2 Mo at 1.83–2.02 Å, 1 K at 2.85 Å
O ×1 at 0.1826 0.4241 0.2818; neighbours 1 Mo at 1.70 Å, 1 K at 2.63 Å
O ×1 at 0.1710 0.7172 0.3172; neighbours 2 Mo at 1.82–2.05 Å
O ×1 at 0.3876 0.9962 0.6978; neighbours 2 Mo at 1.81–2.05 Å
O ×1 at 0.4568 0.9558 0.4668; neighbours 3 Mo at 1.93–2.21 Å
O ×1 at 0.9721 0.9825 0.7511; neighbours 2 Mo at 1.82–1.93 Å
O ×1 at 0.0825 0.9460 0.4684; neighbours 3 Mo at 1.89–2.45 Å
O ×1 at 0.0586 0.1171 0.0590; neighbours 2 Mo at 1.85–1.98 Å, 1 K at 2.93 Å
O ×1 at 0.6140 0.2810 0.5272; neighbours 2 Mo at 1.72–2.34 Å
O ×1 at 0.5704 0.3660 0.7954; neighbours 2 Mo at 1.83–2.03 Å, 1 K at 2.75 Å
O ×1 at 0.1194 0.8630 0.9475; neighbours 1 Mo at 1.71 Å, 1 K at 2.74 Å
O ×1 at 0.4640 0.5869 0.7706; neighbours 1 Mo at 1.71 Å, 2 K at 2.88 Å
O ×1 at 0.4577 0.4624 0.4933; neighbours 2 Mo at 1.84–1.93 Å
O ×1 at 0.7109 0.6883 0.4650; neighbours 2 Mo at 1.69–2.28 Å
Volume 734.9 Å³ per formula unit, formation energy -8107 kJ/mol